# Crystal structures (calculated, machine-learned potential, ±5 kJ/mol per atom)

K2CoH2Se2O10
Space group P-1 (No. 2), 17 atoms in the conventional cell
Cell: a = 5.395 Å, b = 6.482 Å, c = 7.232 Å, α = 106.12 °, β = 97.32 °, γ = 106.05 °
K ×2 at 0.3148 0.6724 0.2646; neighbours 10 O at 2.70–3.29 Å
Co ×1 at 0.0000 0.0000 0.0000; neighbours 6 O at 1.76–2.13 Å
H ×2 at 0.9084 0.0120 0.3033; neighbours 1 O at 0.99 Å
Se ×2 at 0.3376 0.7165 0.7691; neighbours 4 O at 1.61–1.69 Å
O ×2 at 0.3571 0.8983 0.6507; neighbours 1 Se at 1.63 Å, 2 K at 2.70 Å
O ×2 at 0.2507 0.4572 0.6245; neighbours 1 Se at 1.61 Å, 3 K at 2.80–3.29 Å
O ×2 at 0.6070 0.7730 0.9361; neighbours 1 Se at 1.65 Å, 1 Co at 2.13 Å, 2 K at 3.02–3.13 Å
O ×2 at 0.1018 0.7320 0.9002; neighbours 1 Se at 1.69 Å, 1 Co at 1.94 Å, 2 K at 2.77–2.91 Å
O ×2 at 0.0361 0.9597 0.2317; neighbours 1 H at 0.99 Å, 1 Co at 1.76 Å, 1 K at 2.74 Å
Volume 227.7 Å³ per formula unit, formation energy -1901 kJ/mol

ZrPtAl
Space group P-62c (No. 190), 18 atoms in the conventional cell
Cell: a = 7.068 Å, c = 7.251 Å
Zr ×6 at 0.9791 0.5853 0.7500; neighbours 5 Pt at 2.78–2.86 Å, 6 Al at 3.00–3.16 Å, 6 Zr at 3.51–3.93 Å
Al ×6 at 0.0000 0.2582 0.5000; neighbours 4 Pt at 2.57–2.67 Å, 6 Zr at 3.00–3.16 Å
Pt ×4 at 0.3333 0.6667 0.5282; neighbours 3 Al at 2.67 Å, 6 Zr at 2.78–2.86 Å, 1 Pt at 3.22 Å
Pt ×2 at 0.0000 0.0000 0.2500; neighbours 6 Al at 2.57 Å, 3 Zr at 2.86 Å
Volume 52.3 Å³ per formula unit, formation energy -312 kJ/mol
Same arrangement of atoms: HfPtAl, ScPdSn, ScAuAl, HfPtGa

La2IrPt
Space group Amm2 (No. 38), 8 atoms in the conventional cell
Cell: a = 3.586 Å, b = 7.208 Å, c = 7.207 Å
La ×4 at 0.5000 0.2510 0.8753; neighbours 4 Ir at 3.11 Å, 4 Pt at 3.11 Å, 18 La at 3.59–5.10 Å
Ir ×2 at 0.0000 0.5000 0.6229; neighbours 8 La at 3.11 Å
Pt ×2 at 0.0000 0.5000 0.1274; neighbours 8 La at 3.11 Å
Volume 93.2 Å³ per formula unit, formation energy -275 kJ/mol

SrCu4Sn2
Space group I4/mcm (No. 140), 28 atoms in the conventional cell
Cell: a = 8.128 Å, c = 7.750 Å
Sr ×4 at 0.0000 0.0000 0.7500; neighbours 8 Cu at 3.23 Å, 8 Sn at 3.61 Å, 2 Sr at 3.87 Å
Cu ×16 at 0.6357 0.1357 0.3385; neighbours 5 Cu at 2.50–3.12 Å, 4 Sn at 2.64–2.73 Å, 2 Sr at 3.23 Å
Sn ×8 at 0.1615 0.6615 0.5000; neighbours 8 Cu at 2.64–2.73 Å, 4 Sr at 3.61 Å
Volume 128.0 Å³ per formula unit, formation energy -202 kJ/mol
Same arrangement of atoms: LaNi4Sn2, EuCu4Sn2, SrNi4Sn2

Zn2Al2S5
Space group R3m (No. 160), 27 atoms in the conventional cell
Cell: a = 3.695 Å, c = 43.509 Å
Al ×3 at 0.3333 0.6667 0.5633; neighbours 6 S at 2.42–2.51 Å
Al ×3 at 0.6667 0.3333 0.4070; neighbours 4 S at 2.25–2.28 Å
Zn ×3 at 0.6667 0.3333 0.6461; neighbours 4 S at 2.27–2.45 Å
Zn ×3 at 0.0000 0.0000 0.4814; neighbours 4 S at 2.24–2.34 Å
S ×3 at 0.3333 0.6667 0.6642; neighbours 3 Zn at 2.27 Å
S ×3 at 0.0000 0.0000 0.5330; neighbours 1 Zn at 2.24 Å, 3 Al at 2.51 Å
S ×3 at 0.0000 0.0000 0.3906; neighbours 3 Al at 2.25 Å
S ×3 at 0.6667 0.3333 0.5897; neighbours 3 Al at 2.42 Å, 1 Zn at 2.45 Å
S ×3 at 0.6667 0.3333 0.4593; neighbours 1 Al at 2.28 Å, 3 Zn at 2.34 Å
Volume 171.5 Å³ per formula unit, formation energy -956 kJ/mol
Same arrangement of atoms: Zn2In2S5, Zn2Ga2S5

Zn3Ta2O8
Space group C2/c (No. 15), 52 atoms in the conventional cell
Cell: a = 8.861 Å, b = 8.389 Å, c = 9.476 Å, β = 115.96 °
Ta ×8 at 0.4187 0.6427 0.3730; neighbours 6 O at 1.88–2.12 Å
Zn ×4 at 0.5000 0.2615 0.2500; neighbours 4 O at 1.95–1.97 Å
Zn ×8 at 0.6580 0.0246 0.9946; neighbours 4 O at 1.92–2.04 Å
O ×8 at 0.3028 0.8777 0.6460; neighbours 1 Ta at 1.90 Å, 2 Zn at 1.95–1.97 Å
O ×8 at 0.4434 0.8641 0.4093; neighbours 1 Ta at 1.88 Å, 2 Zn at 1.95–2.04 Å
O ×8 at 0.8510 0.1360 0.1448; neighbours 1 Zn at 1.92 Å, 2 Ta at 1.98–2.12 Å
O ×8 at 0.4597 0.6014 0.8957; neighbours 1 Zn at 1.95 Å, 2 Ta at 2.00–2.07 Å
Volume 158.3 Å³ per formula unit, formation energy -3155 kJ/mol

Rb2AgEuCl6
Space group Fm-3m (No. 225), 40 atoms in the conventional cell
Cell: a = 10.638 Å
Rb ×8 at 0.2500 0.2500 0.2500; neighbours 12 Cl at 3.76 Å
Eu ×4 at 0.5000 0.0000 0.0000; neighbours 6 Cl at 2.64 Å
Ag ×4 at 0.0000 0.0000 0.0000; neighbours 6 Cl at 2.68 Å
Cl ×24 at 0.7483 0.0000 0.0000; neighbours 1 Eu at 2.64 Å, 1 Ag at 2.68 Å, 4 Rb at 3.76 Å
Volume 300.9 Å³ per formula unit, formation energy -1935 kJ/mol
Same arrangement of atoms: Cs2LiMoF6, Ca2ZnMoO6, K2ScAuBr6, Sr2InBiO6

Na5H28P3O22
Space group P-1 (No. 2), 116 atoms in the conventional cell
Cell: a = 7.011 Å, b = 11.926 Å, c = 13.614 Å, α = 78.83 °, β = 77.37 °, γ = 75.60 °
Na ×2 at 0.1329 0.8569 0.5051; neighbours 6 O at 2.30–2.48 Å
Na ×2 at 0.8109 0.7902 0.6806; neighbours 6 O at 2.32–2.63 Å
Na ×2 at 0.8970 0.4814 0.7963; neighbours 6 O at 2.28–2.76 Å
Na ×2 at 0.7274 0.2584 0.7749; neighbours 6 O at 2.33–2.54 Å
Na ×2 at 0.6208 0.1040 0.0019; neighbours 6 O at 2.36–2.41 Å
P ×2 at 0.3010 0.8156 0.7251; neighbours 2 O at 1.51–1.53 Å, 2 P at 2.20–2.23 Å
P ×2 at 0.2562 0.7052 0.8745; neighbours 3 O at 1.52 Å, 1 P at 2.20 Å
P ×2 at 0.3637 0.9843 0.7420; neighbours 3 O at 1.51–1.54 Å, 1 P at 2.23 Å
H ×2 at 0.0101 0.9284 0.3208; neighbours 1 O at 0.97 Å
H ×2 at 0.2308 0.9442 0.3064; neighbours 1 O at 0.98 Å
H ×2 at 0.5660 0.8328 0.4215; neighbours 1 O at 0.98 Å
H ×2 at 0.5069 0.7723 0.5346; neighbours 1 O at 0.98 Å
H ×2 at 0.9181 0.6222 0.5650; neighbours 1 O at 0.98 Å
H ×2 at 0.0089 0.6781 0.4593; neighbours 1 O at 0.97 Å
H ×2 at 0.7443 0.9464 0.4624; neighbours 1 O at 0.98 Å
H ×2 at 0.6816 0.9679 0.5783; neighbours 1 O at 0.97 Å
H ×2 at 0.8791 0.6965 0.8717; neighbours 1 O at 0.98 Å
H ×2 at 0.6592 0.6862 0.8739; neighbours 1 O at 0.98 Å
H ×2 at 0.6337 0.6127 0.6604; neighbours 1 O at 0.98 Å
H ×2 at 0.7048 0.4863 0.6306; neighbours 1 O at 0.98 Å
H ×2 at 0.2378 0.5536 0.7388; neighbours 1 O at 0.99 Å
H ×2 at 0.1812 0.5805 0.6290; neighbours 1 O at 0.97 Å
H ×2 at 0.5034 0.4739 0.8686; neighbours 1 O at 0.98 Å
H ×2 at 0.5996 0.3710 0.9458; neighbours 1 O at 0.98 Å
H ×2 at 0.0629 0.3557 0.9707; neighbours 1 O at 0.98 Å
H ×2 at 0.1754 0.4561 0.9093; neighbours 1 O at 0.97 Å
H ×2 at 0.1411 0.3603 0.6695; neighbours 1 O at 0.97 Å
H ×2 at 0.1344 0.2298 0.6799; neighbours 1 O at 0.98 Å
H ×2 at 0.5598 0.3232 0.5947; neighbours 1 O at 0.98 Å
H ×2 at 0.4411 0.4235 0.6553; neighbours 1 O at 0.97 Å
H ×2 at 0.3761 0.1346 0.8596; neighbours 1 O at 0.97 Å
H ×2 at 0.3323 0.2643 0.8763; neighbours 1 O at 0.97 Å
H ×2 at 0.9413 0.1933 0.9574; neighbours 1 O at 0.97 Å
H ×2 at 0.0365 0.1014 0.8842; neighbours 1 O at 0.98 Å
H ×2 at 0.1743 0.1203 0.0843; neighbours 1 O at 0.97 Å
H ×2 at 0.3229 0.0537 0.1558; neighbours 1 O at 0.97 Å
O ×2 at 0.2890 0.5829 0.8469; neighbours 1 P at 1.53 Å
O ×2 at 0.4106 0.7179 0.9322; neighbours 1 P at 1.52 Å, 1 Na at 2.41 Å
O ×2 at 0.0411 0.7469 0.9288; neighbours 1 P at 1.53 Å
O ×2 at 0.4967 0.7545 0.6638; neighbours 1 P at 1.53 Å, 1 Na at 2.41 Å
O ×2 at 0.1163 0.8360 0.6780; neighbours 1 P at 1.51 Å, 2 Na at 2.30–2.33 Å
O ×2 at 0.2705 0.0763 0.6601; neighbours 1 P at 1.54 Å
O ×2 at 0.5924 0.9642 0.7192; neighbours 1 P at 1.53 Å, 1 Na at 2.33 Å
O ×2 at 0.2754 0.0108 0.8491; neighbours 1 P at 1.51 Å, 1 Na at 2.37 Å
O ×2 at 0.1452 0.8875 0.3286; neighbours 2 H at 0.97 Å, 2 Na at 2.33 Å
O ×2 at 0.4790 0.7840 0.4654; neighbours 2 H at 0.98 Å, 1 Na at 2.34 Å
O ×2 at 0.0107 0.6735 0.5313; neighbours 2 H at 0.97 Å, 2 Na at 2.48–2.63 Å
O ×2 at 0.7936 0.9511 0.5231; neighbours 2 H at 0.97 Å, 3 Na at 2.35–2.59 Å
O ×2 at 0.7969 0.6691 0.8359; neighbours 2 H at 0.98 Å, 2 Na at 2.31 Å
O ×2 at 0.7514 0.5490 0.6485; neighbours 2 H at 0.98 Å, 1 Na at 2.37 Å
O ×2 at 0.2045 0.5192 0.6859; neighbours 2 H at 0.97–0.99 Å, 1 Na at 2.43 Å
O ×2 at 0.6205 0.4102 0.8754; neighbours 2 H at 0.98 Å, 2 Na at 2.28–2.35 Å
O ×2 at 0.1236 0.3895 0.9036; neighbours 2 H at 0.97 Å, 1 Na at 2.32 Å
O ×2 at 0.0518 0.3091 0.6734; neighbours 2 H at 0.97 Å, 2 Na at 2.54–2.76 Å
O ×2 at 0.5742 0.3746 0.6392; neighbours 2 H at 0.97 Å, 1 Na at 2.37 Å
O ×2 at 0.4403 0.1961 0.8655; neighbours 2 H at 0.97 Å, 2 Na at 2.33–2.41 Å
O ×2 at 0.9146 0.1592 0.9038; neighbours 2 H at 0.97 Å, 2 Na at 2.36 Å
O ×2 at 0.2996 0.0631 0.0866; neighbours 2 H at 0.97 Å, 2 Na at 2.41 Å
Volume 532.0 Å³ per formula unit, formation energy -8160 kJ/mol